# Relaxed crystal structures (computed, ±0.04 eV per atom)

Sr2NI
Space group R-3m (No. 166), 12 atoms in the conventional cell
Cell: a = 3.991 Å, c = 22.982 Å
Sr ×6 at 0.3333 0.6667 0.4430; neighbours 3 N at 2.65 Å, 3 I at 3.41 Å
I ×3 at 0.6667 0.3333 0.3333; neighbours 6 Sr at 3.41 Å
N ×3 at 0.0000 0.0000 0.5000; neighbours 6 Sr at 2.65 Å
Volume 105.7 Å³ per formula unit, formation energy -5.14 eV per formula unit
Same arrangement of atoms: Sr2NBr, RbDyO2, RbEuO2, RbLuS2

---

TeN2I6
Space group P1 (No. 1), 18 atoms in the conventional cell
Cell: a = 6.660 Å, b = 7.831 Å, c = 13.623 Å, α = 93.81 °, β = 93.76 °, γ = 90.10 °
Te ×1 at 0.0101 0.0630 0.0287; neighbours 4 I at 2.73–3.02 Å
Te ×1 at 0.4885 0.4923 0.4714; neighbours 4 I at 2.72–3.05 Å
I ×1 at 0.0303 0.1104 0.2292; neighbours 1 Te at 2.73 Å
I ×1 at 0.5813 0.3905 0.7092; neighbours 1 I at 2.78 Å
I ×1 at 0.9024 0.8888 0.7929; neighbours 1 I at 2.80 Å
I ×1 at 0.5020 0.4621 0.2722; neighbours 1 Te at 2.72 Å
I ×1 at 0.5892 0.8004 0.9073; neighbours 2 I at 2.80–3.08 Å
I ×1 at 0.8987 0.2683 0.6021; neighbours 2 I at 2.78–3.11 Å
I ×1 at 0.3710 0.2281 0.0080; neighbours 1 Te at 2.77 Å, 1 I at 3.18 Å
I ×1 at 0.1268 0.6599 0.4828; neighbours 1 Te at 2.75 Å, 1 I at 3.19 Å
I ×1 at 0.8090 0.3846 0.9978; neighbours 1 Te at 2.90 Å, 1 I at 3.18 Å
I ×1 at 0.6895 0.8200 0.4982; neighbours 1 Te at 2.88 Å, 1 I at 3.19 Å
I ×1 at 0.2481 0.7365 0.0423; neighbours 1 Te at 3.02 Å, 1 I at 3.08 Å
I ×1 at 0.2483 0.1606 0.4710; neighbours 1 Te at 3.05 Å, 1 I at 3.11 Å
N ×1 at 0.3440 0.9598 0.6938
N ×1 at 0.9712 0.6321 0.2290
N ×1 at 0.5311 0.9526 0.2533
N ×1 at 0.1585 0.4899 0.8109
Volume 353.7 Å³ per formula unit, formation energy 9.71 eV per formula unit

---

U2NI2
Space group P-4m2 (No. 115), 5 atoms in the conventional cell
Cell: a = 3.834 Å, c = 9.372 Å
U ×2 at 0.0000 0.5000 0.6329; neighbours 2 N at 2.29 Å, 4 I at 3.30 Å
I ×2 at 0.0000 0.5000 0.1671; neighbours 4 U at 3.30 Å
N ×1 at 0.0000 0.0000 0.5000; neighbours 4 U at 2.29 Å
Volume 137.8 Å³ per formula unit, formation energy -5.58 eV per formula unit
Same arrangement of atoms: Np2I2O

---

Zn2NI
Space group Pnma (No. 62), 16 atoms in the conventional cell
Cell: a = 6.360 Å, b = 6.251 Å, c = 7.926 Å
Zn ×4 at 0.6478 0.2500 0.3071; neighbours 2 N at 1.94 Å, 3 I at 2.87–3.21 Å
Zn ×4 at 0.0000 0.0000 0.5000; neighbours 2 N at 1.90 Å, 2 I at 3.23 Å
I ×4 at 0.4189 0.2500 0.6186; neighbours 5 Zn at 2.87–3.23 Å
N ×4 at 0.4409 0.2500 0.1271; neighbours 4 Zn at 1.90–1.94 Å
Volume 78.8 Å³ per formula unit, formation energy -1.47 eV per formula unit

---

ZrNI
Space group R-3m (No. 166), 18 atoms in the conventional cell
Cell: a = 3.707 Å, c = 31.224 Å
Zr ×6 at 0.3333 0.6667 0.8740; neighbours 4 N at 2.14–2.18 Å, 3 I at 3.06 Å
I ×6 at 0.6667 0.3333 0.9439; neighbours 3 Zr at 3.06 Å
N ×6 at 0.0000 0.0000 0.8611; neighbours 4 Zr at 2.14–2.18 Å
Volume 61.9 Å³ per formula unit, formation energy -4.61 eV per formula unit
Same arrangement of atoms: YIO, ZrNBr, HfNBr, HoIO

---

ZrNI
Space group Pmmn (No. 59), 6 atoms in the conventional cell, origin choice 2
Cell: a = 3.723 Å, b = 4.101 Å, c = 9.374 Å
Zr ×2 at 0.2500 0.7500 0.4094; neighbours 4 N at 2.14–2.16 Å, 2 I at 2.95 Å
I ×2 at 0.7500 0.7500 0.1657; neighbours 2 Zr at 2.95 Å
N ×2 at 0.2500 0.2500 0.4739; neighbours 4 Zr at 2.14–2.16 Å
Volume 71.6 Å³ per formula unit, formation energy -4.62 eV per formula unit

---

NaI
Space group Fm-3m (No. 225), 8 atoms in the conventional cell
Cell: a = 6.397 Å
Na ×4 at 0.0000 0.5000 0.0000; neighbours 6 I at 3.20 Å
I ×4 at 0.5000 0.0000 0.5000; neighbours 6 Na at 3.20 Å
Volume 65.4 Å³ per formula unit, formation energy -3.00 eV per formula unit
Same arrangement of atoms: PaN, CaS, US, ZrN

---

NaI
Space group I4_1/amd (No. 141), 8 atoms in the conventional cell, origin choice 2
Cell: a = 4.379 Å, c = 15.380 Å
Na ×4 at 0.0000 0.7500 0.6250; neighbours 4 I at 3.10 Å
I ×4 at 0.5000 0.2500 0.6250; neighbours 4 Na at 3.10 Å
Volume 73.7 Å³ per formula unit, formation energy -2.70 eV per formula unit


# Relaxed crystal structures (±0.7 kcal/mol per atom)

Rb2NaNdI6
Space group Fm-3m (No. 225), 40 atoms in the conventional cell
Cell: a = 12.157 Å
Rb ×8; neighbours 12 I at 4.30 Å
Na ×4; neighbours 6 I at 3.03 Å
Nd ×4; neighbours 6 I at 3.05 Å
I ×24; neighbours 1 Na at 3.03 Å, 1 Nd at 3.05 Å, 4 Rb at 4.30 Å
Volume 449.1 Å³ per formula unit, formation energy -370 kcal/mol
Same arrangement of atoms: Ba2TbZrO6, Rb2YInCl6, Rb2AuSbCl6, Rb2NaAuBr6

---

Na5IO6
Space group C2/m (No. 12), 24 atoms in the conventional cell
Cell: a = 5.711 Å, b = 9.738 Å, c = 5.616 Å, β = 111.11 °
Na ×4; neighbours 6 O at 2.33–2.40 Å
Na ×4; neighbours 6 O at 2.33–2.64 Å
Na ×2; neighbours 6 O at 2.29–2.79 Å
I ×2; neighbours 6 O at 1.88–1.90 Å
O ×8; neighbours 1 I at 1.90 Å, 5 Na at 2.29–2.64 Å
O ×4; neighbours 1 I at 1.88 Å, 5 Na at 2.33–2.79 Å
Volume 145.7 Å³ per formula unit, formation energy -423 kcal/mol